## Relaxed crystal structures (calculated, ±1.5 kcal/mol per atom)

NdPt2Si2
Space group I4/mmm (No. 139), 10 atoms in the conventional cell
Cell: a = 4.257 Å, c = 9.797 Å
Nd ×2 at 0.5000 0.5000 0.5000; neighbours 8 Si at 3.25 Å, 10 Pt at 3.29–3.56 Å, 4 Nd at 4.26 Å
Si ×4 at 0.5000 0.0000 0.2500; neighbours 4 Pt at 2.40 Å, 4 Nd at 3.25 Å
Pt ×4 at 0.5000 0.5000 0.1366; neighbours 4 Si at 2.40 Å, 1 Pt at 2.68 Å, 5 Nd at 3.29–3.56 Å
Volume 88.8 Å³ per formula unit, formation energy -119 kcal/mol

NdPtSn
Space group Pnma (No. 62), 12 atoms in the conventional cell
Cell: a = 7.331 Å, b = 4.594 Å, c = 7.935 Å
Nd ×4 at 0.4878 0.7500 0.6965; neighbours 6 Pt at 3.05–3.53 Å, 6 Sn at 3.20–3.36 Å, 6 Nd at 3.76–4.59 Å
Sn ×4 at 0.6772 0.2500 0.9164; neighbours 4 Pt at 2.69–2.85 Å, 6 Nd at 3.20–3.36 Å
Pt ×4 at 0.7887 0.2500 0.5902; neighbours 4 Sn at 2.69–2.85 Å, 6 Nd at 3.05–3.53 Å
Volume 66.8 Å³ per formula unit, formation energy -81 kcal/mol

Nd3Pu
Space group P-6m2 (No. 187), 4 atoms in the conventional cell
Cell: a = 3.547 Å, c = 11.492 Å
Nd ×1 at 0.3333 0.6667 0.0000; neighbours 12 Nd at 3.55–3.61 Å
Nd ×2 at 0.0000 0.0000 0.7415; neighbours 3 Pu at 3.45 Å, 9 Nd at 3.55–3.61 Å
Pu ×1 at 0.6667 0.3333 0.5000; neighbours 6 Nd at 3.45 Å, 6 Pu at 3.55 Å
Volume 125.3 Å³ per formula unit, formation energy 2 kcal/mol

Rb3Nd
Space group I4/mmm (No. 139), 8 atoms in the conventional cell
Cell: a = 6.638 Å, c = 13.739 Å
Rb ×2 at 0.5000 0.5000 0.0000; neighbours 4 Nd at 4.69 Å, 8 Rb at 4.78 Å
Rb ×4 at 0.0000 0.5000 0.2500; neighbours 8 Rb at 4.69–4.78 Å, 4 Nd at 4.78 Å
Nd ×2 at 0.5000 0.5000 0.5000; neighbours 12 Rb at 4.69–4.78 Å
Volume 302.7 Å³ per formula unit, formation energy 48 kcal/mol